# Crystal structure (computed, from a machine-learned potential, ±0.7 kcal/mol per atom)

### LiCrP3O9
Space group Cc (No. 9), 56 atoms in the conventional cell
Cell: a = 11.244 Å, b = 6.498 Å, c = 9.679 Å, β = 91.41 °
Li ×4 at 0.8390 0.3838 0.5287
Cr ×4 at 0.1657 0.4995 0.4982
P ×4 at 0.1219 0.8336 0.7408
P ×4 at 0.3643 0.3724 0.7493
P ×4 at 0.0129 0.7586 0.2543
O ×4 at 0.1904 0.2317 0.1176
O ×4 at 0.9914 0.6553 0.1192
O ×4 at 0.8156 0.2195 0.3755
O ×4 at 0.1640 0.2381 0.3787
O ×4 at 0.6168 0.5764 0.7390
O ×4 at 0.9021 0.8988 0.2894
O ×4 at 0.9876 0.2302 0.2114
O ×4 at 0.2903 0.6341 0.1208
O ×4 at 0.0379 0.6290 0.3772
Volume 176.7 Å³ per formula unit, formation energy -779 kcal/mol